Relaxed crystal structure (computed, from a machine-learned potential, ±0.03 eV per atom)

Ba2MgCeNbO6
Space group P1 (No. 1), 11 atoms in the conventional cell
Cell: a = 5.892 Å, b = 5.902 Å, c = 6.597 Å, α = 91.26 °, β = 114.56 °, γ = 119.91 °
Ba ×1; neighbours 9 O at 2.69–3.04 Å
Ba ×1; neighbours 9 O at 2.65–3.05 Å
Ce ×1; neighbours 6 O at 2.32–2.46 Å
Mg ×1; neighbours 4 O at 2.07–2.25 Å
Nb ×1; neighbours 6 O at 1.98–2.17 Å
O ×1; neighbours 1 Nb at 2.08 Å, 1 Mg at 2.25 Å, 1 Ce at 2.35 Å, 3 Ba at 2.91–3.05 Å
O ×1; neighbours 1 Mg at 2.07 Å, 1 Nb at 2.15 Å, 1 Ce at 2.37 Å, 3 Ba at 2.65–2.99 Å
O ×1; neighbours 1 Nb at 1.98 Å, 1 Ce at 2.32 Å, 3 Ba at 2.69–2.99 Å
O ×1; neighbours 1 Mg at 2.09 Å, 1 Nb at 2.17 Å, 1 Ce at 2.42 Å, 3 Ba at 2.70–3.04 Å
O ×1; neighbours 1 Mg at 2.10 Å, 1 Nb at 2.14 Å, 1 Ce at 2.46 Å, 3 Ba at 2.72–3.04 Å
O ×1; neighbours 1 Nb at 2.00 Å, 1 Ce at 2.33 Å, 3 Ba at 2.71–2.98 Å
Volume 173.1 Å³ per formula unit, formation energy -31.91 eV per formula unit